## Relaxed crystal structures (calculated, ±0.7 kcal/mol per atom)

### Li4CO4
Space group Cm (No. 8), 18 atoms in the conventional cell
Cell: a = 7.556 Å, b = 7.484 Å, c = 3.135 Å, β = 97.24 °
Li ×2 at 0.1437 0.5000 0.0994; neighbours 4 O at 1.93–2.03 Å
Li ×4 at 0.9832 0.2558 0.5724; neighbours 4 O at 1.83–2.16 Å
Li ×2 at 0.8370 0.5000 0.0044; neighbours 3 O at 1.91–1.95 Å
C ×2 at 0.4419 0.5000 0.9751; neighbours 3 O at 1.28 Å
O ×2 at 0.5871 0.5000 0.8067; neighbours 1 C at 1.28 Å, 3 Li at 1.91–2.16 Å
O ×2 at 0.9916 0.5000 0.5512; neighbours 6 Li at 1.83–1.95 Å
O ×4 at 0.8653 0.8513 0.0485; neighbours 1 C at 1.29 Å, 3 Li at 1.94–2.03 Å
Volume 87.9 Å³ per formula unit, formation energy -421 kcal/mol

### Li4CO4
Space group Cm (No. 8), 18 atoms in the conventional cell
Cell: a = 7.683 Å, b = 5.565 Å, c = 4.465 Å, β = 112.35 °
Li ×2 at 0.6522 0.0000 0.4642; neighbours 3 O at 1.81–1.83 Å
Li ×4 at 0.3893 0.7436 0.9438; neighbours 3 O at 1.82–1.86 Å
Li ×2 at 0.2142 0.0000 0.2576; neighbours 3 O at 1.91–2.00 Å
C ×2 at 0.0477 0.0000 0.5702; neighbours 4 O at 1.37–1.42 Å
O ×2 at 0.2237 0.0000 0.8363; neighbours 1 C at 1.42 Å, 3 Li at 1.85–1.91 Å
O ×4 at 0.5380 0.2951 0.3799; neighbours 1 C at 1.41 Å, 3 Li at 1.83–2.00 Å
O ×2 at 0.9051 0.0000 0.6825; neighbours 1 C at 1.37 Å, 3 Li at 1.81 Å
Volume 88.3 Å³ per formula unit, formation energy -398 kcal/mol

### Li4CO4
Space group C2 (No. 5), 18 atoms in the conventional cell
Cell: a = 9.153 Å, b = 4.113 Å, c = 7.746 Å, β = 98.52 °
Li ×4 at 0.6725 0.4608 0.4991; neighbours 5 O at 1.86–2.30 Å
Li ×4 at 0.9749 0.2489 0.3071; neighbours 4 O at 1.87–2.29 Å
C ×2 at 0.5000 0.1149 0.5000; neighbours 4 O at 1.38–1.42 Å
O ×4 at 0.5193 0.3010 0.6501; neighbours 1 C at 1.38 Å, 4 Li at 1.87–2.29 Å
O ×4 at 0.6248 0.9119 0.4994; neighbours 1 C at 1.42 Å, 5 Li at 1.86–2.30 Å
Volume 144.2 Å³ per formula unit, formation energy -374 kcal/mol

### Li4CO4
Space group Cm (No. 8), 18 atoms in the conventional cell
Cell: a = 7.333 Å, b = 5.277 Å, c = 4.944 Å, β = 115.58 °
Li ×2 at 0.1602 0.5000 0.4457; neighbours 3 O at 1.85–1.92 Å
Li ×4 at 0.8853 0.2380 0.9495; neighbours 3 O at 1.80–1.84 Å
Li ×2 at 0.8186 0.5000 0.4071; neighbours 3 O at 1.88–1.95 Å
C ×2 at 0.5303 0.5000 0.5445; neighbours 4 O at 1.38–1.42 Å
O ×2 at 0.7370 0.5000 0.7197; neighbours 1 C at 1.38 Å, 3 Li at 1.82–1.88 Å
O ×4 at 0.9759 0.7806 0.3597; neighbours 1 C at 1.42 Å, 3 Li at 1.84–1.95 Å
O ×2 at 0.4291 0.5000 0.7229; neighbours 1 C at 1.38 Å, 3 Li at 1.80–1.85 Å
Volume 86.3 Å³ per formula unit, formation energy -399 kcal/mol